# Crystal structures of RbAlSi3O8 (computed, ±2 kcal/mol)

A) P-1, 184.8 Å³ per formula unit, relative energy 0.0 kcal/mol
   Rb: 10 O at 2.93–3.29 Å
   Al: 4 O at 1.73 Å
   Si: 4 O at 1.58–1.64 Å
   O: 1 to 2 Si at 1.58–1.64 Å, 1 to 2 Rb at 2.93–3.29 Å, 0 to 1 Al at 1.73 Å
B) C2, 185.7 Å³ per formula unit, relative energy 1.8 kcal/mol
   Rb: 10 O at 2.91–3.30 Å
   Al: 4 O at 1.72–1.75 Å
   Si: 4 O at 1.59–1.64 Å
   O: 1 to 2 Si at 1.59–1.64 Å, 0 to 1 Al at 1.72–1.75 Å, 1 to 2 Rb at 2.91–3.30 Å

* * *

# Crystal structures of RbAuBr3 (±3 kJ/mol)

A) C2/m, 164.5 Å³ per formula unit, relative energy 0.0 kJ/mol
   Rb: 9 Br at 3.41–3.68 Å
   Au: 4 Br at 2.44 Å
   Au: 2 Br at 2.40 Å
   Br: 1 Au at 2.44 Å, 3 Rb at 3.55–3.61 Å
   Br: 1 Au at 2.40 Å, 3 Rb at 3.41–3.68 Å

B) Pm-3m, 147.8 Å³ per formula unit, relative energy 28.3 kJ/mol
   Rb: 12 Br at 3.74 Å
   Au: 6 Br at 2.64 Å
   Br: 2 Au at 2.64 Å, 4 Rb at 3.74 Å

* * *

# Crystal structures of RbAuTe (±7 meV/atom)

A) P6_3/mmc, 96.6 Å³ per formula unit, relative energy 4 meV/atom
   Rb: 6 Te at 3.71 Å, 6 Au at 3.71 Å, 8 Rb at 4.67–5.10 Å
   Te: 3 Au at 2.70 Å, 6 Rb at 3.71 Å
   Au: 3 Te at 2.70 Å, 6 Rb at 3.71 Å

B) Pmma, 104.6 Å³ per formula unit, relative energy 0 meV/atom
   Rb: 4 Au at 3.59 Å, 6 Te at 3.83 Å, 6 Rb at 4.14–5.15 Å
   Te: 2 Au at 2.61 Å, 6 Rb at 3.83 Å
   Au: 2 Te at 2.61 Å, 2 Au at 2.91 Å, 4 Rb at 3.59 Å

* * *

# Crystal structures of RbB3O5 (±6 kJ/mol)

a) P2_12_12_1, 111.3 Å³ per formula unit, energy above the lowest 3.8 kJ/mol; a = 6.097 Å, b = 8.390 Å, c = 8.701 Å
   Rb: 10 O at 2.81–3.45 Å
   B: 3 to 4 O at 1.36–1.48 Å
   O: 2 B at 1.36–1.48 Å, 1 to 3 Rb at 2.81–3.45 Å
b) P2_12_12_1, 109.3 Å³ per formula unit, energy above the lowest 0.0 kJ/mol; a = 5.305 Å, b = 8.147 Å, c = 10.117 Å
   Rb: 11 O at 2.81–3.72 Å
   B: 3 to 4 O at 1.35–1.48 Å
   O: 2 B at 1.35–1.48 Å, 2 to 3 Rb at 2.81–3.72 Å
c) C2/c, 95.3 Å³ per formula unit, energy above the lowest 2.0 kJ/mol; a = 9.754 Å, b = 8.824 Å, c = 9.144 Å, β = 104.4 °
   Rb: 12 O at 2.71–3.75 Å
   B: 3 to 4 O at 1.37–1.54 Å
   O: 2 to 3 B at 1.37–1.54 Å, 1 to 3 Rb at 2.71–3.75 Å

* * *

# Crystal structures of RbBa3 (±0.6 kcal/mol)

a) I4/mmm, 271.2 Å³ per formula unit, relative energy 0.0 kcal/mol; a = 6.388 Å, c = 13.292 Å
   Rb (0.000, 0.000, 0.000): 12 Ba at 4.52–4.61 Å
   Ba (0.000, 0.500, 0.250): 8 Ba at 4.52–4.61 Å, 4 Rb at 4.61 Å
   Ba (0.000, 0.000, 0.500): 4 Rb at 4.52 Å, 8 Ba at 4.61 Å
b) Fm-3m, 270.4 Å³ per formula unit, relative energy 0.8 kcal/mol; a = 10.265 Å
   Rb (0.000, 0.000, 0.000): 14 Ba at 4.44–5.13 Å
   Ba (0.250, 0.250, 0.250): 10 Ba at 4.44–5.13 Å, 4 Rb at 4.44 Å
   Ba (0.000, 0.500, 0.000): 8 Ba at 4.44 Å, 6 Rb at 5.13 Å

* * *

# Crystal structures of RbBaMg14 (±7 meV/atom)

1) P-6m2, 440.6 Å³ per formula unit, relative energy 18 meV/atom
   Rb: 12 Mg at 3.44–3.47 Å, 2 Ba at 5.29 Å
   Ba: 12 Mg at 3.43–3.47 Å, 2 Rb at 5.29 Å
   Mg: 8 to 12 Mg at 3.14–3.47 Å, 0 to 2 Rb at 3.44–3.47 Å, 0 to 2 Ba at 3.43–3.47 Å
2) Amm2, 425.8 Å³ per formula unit, relative energy 0 meV/atom
   Rb: 12 Mg at 3.33–4.17 Å, 2 Ba at 3.37 Å
   Ba: 12 Mg at 3.33–4.07 Å, 2 Rb at 3.37 Å
   Mg: 6 to 12 Mg at 3.07–3.50 Å, 0 to 2 Ba at 3.33–4.07 Å, 0 to 2 Rb at 3.33–4.17 Å